## Crystal structures (computed, machine-learned potential, ±5 kJ/mol per atom)

Ca9LaMn4Ti6O30
Space group P1 (No. 1), 100 atoms in the conventional cell
Cell: a = 5.330 Å, b = 5.376 Å, c = 38.035 Å, α = 89.90 °, β = 89.99 °, γ = 89.95 °
Ca: neighbours 10 to 11 O at 2.33–3.14 Å
La: neighbours 12 O at 2.38–3.21 Å
Ti: neighbours 6 O at 1.87–2.08 Å
Mn: neighbours 6 O at 1.83–2.17 Å
O: neighbours 0 to 2 Ti at 1.87–2.08 Å, 2 to 4 Ca at 2.33–3.14 Å, 0 to 2 La at 2.38–3.21 Å, 0 to 2 Mn at 1.83–2.17 Å
Volume 544.9 Å³ per formula unit, formation energy -15150 kJ/mol

LaGePS2O12
Space group Cc (No. 9), 204 atoms in the conventional cell
Cell: a = 14.818 Å, b = 8.536 Å, c = 21.691 Å, β = 90.68 °
La ×4 at 0.5004 0.5106 0.6198; neighbours 6 O at 2.24–2.46 Å
La ×4 at 0.6672 0.9983 0.2866; neighbours 6 O at 2.22–2.47 Å
La ×4 at 0.8281 0.4945 0.9537; neighbours 6 O at 2.24–2.48 Å
Ge ×4 at 0.9993 0.9963 0.3487; neighbours 6 O at 1.80–1.96 Å
Ge ×4 at 0.6658 0.9935 0.0152; neighbours 6 O at 1.81–1.94 Å
Ge ×4 at 0.8341 0.5203 0.6821; neighbours 6 O at 1.80–1.94 Å
P ×4 at 0.8889 0.8207 0.7496; neighbours 4 O at 1.49–1.57 Å
P ×4 at 0.6271 0.2626 0.4155; neighbours 4 O at 1.49–1.57 Å
P ×4 at 0.7188 0.3009 0.0828; neighbours 4 O at 1.50–1.57 Å
S ×4 at 0.9584 0.2754 0.7511; neighbours 4 O at 1.44–1.50 Å
S ×4 at 0.6547 0.4334 0.7526; neighbours 4 O at 1.44–1.50 Å
S ×4 at 0.5516 0.8049 0.4188; neighbours 4 O at 1.44–1.50 Å
S ×4 at 0.8188 0.9281 0.4195; neighbours 4 O at 1.44–1.50 Å
S ×4 at 0.7935 0.7548 0.0862; neighbours 4 O at 1.44–1.50 Å
S ×4 at 0.9878 0.4202 0.0851; neighbours 4 O at 1.43–1.50 Å
O ×4 at 0.5067 0.7066 0.7005; neighbours 1 S at 1.44 Å, 1 La at 2.42 Å
O ×4 at 0.9132 0.9153 0.6944; neighbours 1 P at 1.49 Å, 1 La at 2.24 Å
O ×4 at 0.5986 0.4031 0.6994; neighbours 1 S at 1.44 Å, 1 La at 2.42 Å
O ×4 at 0.9324 0.8459 0.2977; neighbours 1 S at 1.50 Å, 1 Ge at 1.96 Å
O ×4 at 0.6068 0.4701 0.3000; neighbours 1 S at 1.50 Å, 1 Ge at 1.94 Å
O ×4 at 0.9620 0.1590 0.3019; neighbours 1 P at 1.57 Å, 1 Ge at 1.80 Å
O ×4 at 0.6639 0.1766 0.3613; neighbours 1 P at 1.49 Å, 1 La at 2.22 Å
O ×4 at 0.5671 0.8980 0.3648; neighbours 1 S at 1.44 Å, 1 La at 2.42 Å
O ×4 at 0.7599 0.8840 0.3689; neighbours 1 S at 1.44 Å, 1 La at 2.44 Å
O ×4 at 0.6022 0.8543 0.9685; neighbours 1 P at 1.57 Å, 1 Ge at 1.82 Å
O ×4 at 0.7714 0.9683 0.9646; neighbours 1 S at 1.50 Å, 1 Ge at 1.93 Å
O ×4 at 0.6236 0.1694 0.9670; neighbours 1 S at 1.50 Å, 1 Ge at 1.93 Å
O ×4 at 0.8405 0.6887 0.0343; neighbours 1 S at 1.44 Å, 1 La at 2.41 Å
O ×4 at 0.7397 0.4028 0.0287; neighbours 1 P at 1.50 Å, 1 La at 2.24 Å
O ×4 at 0.9302 0.3952 0.0324; neighbours 1 S at 1.43 Å, 1 La at 2.42 Å
O ×4 at 0.7681 0.3687 0.6321; neighbours 1 S at 1.50 Å, 1 Ge at 1.94 Å
O ×4 at 0.9410 0.4852 0.6336; neighbours 1 S at 1.50 Å, 1 Ge at 1.93 Å
O ×4 at 0.7923 0.6794 0.6347; neighbours 1 P at 1.57 Å, 1 Ge at 1.81 Å
O ×4 at 0.8484 0.1260 0.6154; neighbours 1 S at 1.45 Å, 1 La at 2.46 Å
O ×4 at 0.5201 0.2267 0.6102; neighbours 1 S at 1.45 Å, 1 La at 2.45 Å
O ×4 at 0.6261 0.6654 0.6069; neighbours 1 P at 1.50 Å, 1 La at 2.30 Å
O ×4 at 0.5339 0.3375 0.3986; neighbours 1 P at 1.56 Å, 1 Ge at 1.80 Å
O ×4 at 0.5618 0.6344 0.4044; neighbours 1 S at 1.50 Å, 1 Ge at 1.92 Å
O ×4 at 0.8941 0.0294 0.3980; neighbours 1 S at 1.49 Å, 1 Ge at 1.92 Å
O ×4 at 0.5116 0.1019 0.2796; neighbours 1 S at 1.44 Å, 1 La at 2.47 Å
O ×4 at 0.6863 0.7117 0.2799; neighbours 1 S at 1.45 Å, 1 La at 2.47 Å
O ×4 at 0.7964 0.1375 0.2719; neighbours 1 P at 1.50 Å, 1 La at 2.28 Å
O ×4 at 0.7043 0.8199 0.0665; neighbours 1 S at 1.49 Å, 1 Ge at 1.94 Å
O ×4 at 0.7286 0.1244 0.0650; neighbours 1 P at 1.56 Å, 1 Ge at 1.81 Å
O ×4 at 0.5661 0.0221 0.0692; neighbours 1 S at 1.49 Å, 1 Ge at 1.91 Å
O ×4 at 0.6927 0.6150 0.9375; neighbours 1 P at 1.50 Å, 1 La at 2.28 Å
O ×4 at 0.8544 0.2098 0.9499; neighbours 1 S at 1.45 Å, 1 La at 2.46 Å
O ×4 at 0.9634 0.6641 0.9441; neighbours 1 S at 1.45 Å, 1 La at 2.48 Å
O ×4 at 0.8690 0.3386 0.7297; neighbours 1 S at 1.50 Å, 1 Ge at 1.93 Å
O ×4 at 0.8961 0.6423 0.7354; neighbours 1 P at 1.56 Å, 1 Ge at 1.80 Å
O ×4 at 0.7327 0.5348 0.7360; neighbours 1 S at 1.49 Å, 1 Ge at 1.92 Å
Volume 228.6 Å³ per formula unit, formation energy -3546 kJ/mol

KVH2SO7
Space group P2_12_12_1 (No. 19), 48 atoms in the conventional cell
Cell: a = 4.628 Å, b = 10.636 Å, c = 11.471 Å
K ×4 at 0.2974 0.5914 0.9113; neighbours 11 O at 2.70–3.53 Å
V ×4 at 0.3275 0.7923 0.6017; neighbours 6 O at 1.60–2.27 Å
H ×4 at 0.3696 0.5488 0.6558; neighbours 1 O at 0.97 Å
H ×4 at 0.2970 0.0696 0.8420; neighbours 1 O at 0.97 Å
S ×4 at 0.3630 0.6673 0.1985; neighbours 4 O at 1.45–1.51 Å
O ×4 at 0.3677 0.3033 0.0146; neighbours 2 V at 1.69–1.95 Å, 1 K at 3.30 Å
O ×4 at 0.8040 0.4292 0.9217; neighbours 1 V at 1.60 Å, 2 K at 2.86–2.91 Å
O ×4 at 0.4660 0.5471 0.1521; neighbours 1 S at 1.46 Å, 2 K at 2.91–3.53 Å
O ×4 at 0.7442 0.7539 0.8925; neighbours 1 S at 1.45 Å, 3 K at 2.70–3.10 Å
O ×4 at 0.3498 0.3621 0.7910; neighbours 1 S at 1.48 Å, 1 V at 2.07 Å, 1 K at 2.81 Å
O ×4 at 0.6089 0.7393 0.2524; neighbours 1 S at 1.51 Å, 1 V at 1.98 Å, 1 K at 2.74 Å
O ×4 at 0.4810 0.1110 0.8287; neighbours 2 H at 0.97 Å, 1 V at 2.27 Å, 1 K at 2.95 Å
Volume 141.2 Å³ per formula unit, formation energy -2147 kJ/mol

Sr2CuPtO2
Space group P4/mmm (No. 123), 6 atoms in the conventional cell
Cell: a = 3.874 Å, c = 6.870 Å
Sr ×2 at 0.5000 0.5000 0.7406; neighbours 4 O at 2.55 Å
Cu ×1 at 0.0000 0.0000 0.5000; neighbours 4 O at 1.94 Å
Pt ×1 at 0.0000 0.0000 0.0000
O ×2 at 0.0000 0.5000 0.5000; neighbours 2 Cu at 1.94 Å, 4 Sr at 2.55 Å
Volume 103.1 Å³ per formula unit, formation energy -878 kJ/mol